## Relaxed crystal structures (computed, from a machine-learned potential, ±0.03 eV/atom)

Na6YTa3Si6O24
Space group P1 (No. 1), 40 atoms in the conventional cell
Cell: a = 8.959 Å, b = 8.977 Å, c = 9.004 Å, α = 60.19 °, β = 60.22 °, γ = 60.74 °
Na ×1; neighbours 6 O at 2.41–2.78 Å
Na ×1; neighbours 6 O at 2.41–2.58 Å
Na ×1; neighbours 6 O at 2.31–2.86 Å
Na ×1; neighbours 8 O at 2.36–2.99 Å
Na ×1; neighbours 7 O at 2.28–2.84 Å
Na ×1; neighbours 8 O at 2.33–2.88 Å
Y ×1; neighbours 6 O at 2.15–2.33 Å
Ta ×1; neighbours 6 O at 1.88–2.03 Å
Ta ×1; neighbours 6 O at 1.91–2.05 Å
Ta ×1; neighbours 6 O at 1.90–2.07 Å
Si ×1; neighbours 4 O at 1.59–1.65 Å
Si ×1; neighbours 4 O at 1.58–1.66 Å
Si ×1; neighbours 4 O at 1.58–1.67 Å
Si ×1; neighbours 4 O at 1.60–1.66 Å
Si ×1; neighbours 4 O at 1.59–1.65 Å
Si ×1; neighbours 4 O at 1.58–1.65 Å
O ×1; neighbours 1 Si at 1.62 Å, 1 Ta at 1.96 Å, 2 Na at 2.63–2.65 Å
O ×1; neighbours 1 Si at 1.64 Å, 1 Ta at 2.05 Å, 3 Na at 2.40–2.79 Å
O ×1; neighbours 1 Si at 1.63 Å, 1 Ta at 2.01 Å, 2 Na at 2.46 Å
O ×1; neighbours 1 Si at 1.59 Å, 1 Y at 2.33 Å, 3 Na at 2.36–2.56 Å
O ×1; neighbours 1 Si at 1.65 Å, 1 Ta at 1.96 Å, 1 Na at 2.51 Å
O ×1; neighbours 1 Si at 1.59 Å, 1 Y at 2.15 Å, 1 Na at 2.37 Å
O ×1; neighbours 1 Si at 1.62 Å, 1 Ta at 1.95 Å, 1 Na at 2.48 Å
O ×1; neighbours 1 Si at 1.66 Å, 1 Ta at 1.91 Å, 1 Na at 2.84 Å
O ×1; neighbours 1 Si at 1.63 Å, 1 Ta at 2.01 Å, 2 Na at 2.33–2.41 Å
O ×1; neighbours 1 Si at 1.62 Å, 1 Ta at 2.01 Å, 2 Na at 2.33–2.58 Å
O ×1; neighbours 1 Si at 1.63 Å, 1 Ta at 2.00 Å, 2 Na at 2.42–2.44 Å
O ×1; neighbours 1 Si at 1.58 Å, 1 Y at 2.26 Å, 2 Na at 2.28–2.43 Å
O ×1; neighbours 1 Si at 1.67 Å, 1 Ta at 1.90 Å
O ×1; neighbours 1 Si at 1.60 Å, 1 Y at 2.24 Å, 2 Na at 2.43 Å
O ×1; neighbours 1 Si at 1.61 Å, 1 Ta at 1.88 Å
O ×1; neighbours 1 Si at 1.65 Å, 1 Ta at 1.99 Å, 2 Na at 2.51–2.99 Å
O ×1; neighbours 1 Si at 1.58 Å, 1 Y at 2.19 Å, 1 Na at 2.36 Å
O ×1; neighbours 1 Si at 1.66 Å, 1 Ta at 1.98 Å, 2 Na at 2.77–2.88 Å
O ×1; neighbours 1 Si at 1.65 Å, 1 Ta at 1.96 Å, 1 Na at 2.38 Å
O ×1; neighbours 1 Si at 1.62 Å, 1 Ta at 1.90 Å, 1 Na at 2.91 Å
O ×1; neighbours 1 Si at 1.64 Å, 1 Ta at 2.03 Å, 3 Na at 2.31–2.82 Å
O ×1; neighbours 1 Si at 1.63 Å, 1 Ta at 1.96 Å, 2 Na at 2.56–2.86 Å
O ×1; neighbours 1 Si at 1.63 Å, 1 Ta at 2.07 Å, 3 Na at 2.41–2.51 Å
O ×1; neighbours 1 Si at 1.58 Å, 1 Y at 2.21 Å, 2 Na at 2.41–2.47 Å
Volume 516.4 Å³ per formula unit, formation energy -3.006 eV/atom

---

Na6YTa3Si6O24
Space group P1 (No. 1), 120 atoms in the conventional cell
Cell: a = 8.998 Å, b = 9.009 Å, c = 22.039 Å, α = 89.73 °, β = 89.89 °, γ = 60.09 °
Na: neighbours 6 to 8 O at 2.29–3.03 Å
Y: neighbours 6 O at 2.12–2.31 Å
Ta: neighbours 6 O at 1.88–2.05 Å
Si: neighbours 4 O at 1.58–1.68 Å
O: neighbours 1 Si at 1.58–1.68 Å, 0 to 1 Y at 2.12–2.31 Å, 0 to 3 Na at 2.29–3.03 Å, 0 to 1 Ta at 1.88–2.05 Å
Volume 516.2 Å³ per formula unit, formation energy -2.999 eV/atom

---

Na10YTa7Si12O48
Space group P1 (No. 1), 234 atoms in the conventional cell
Cell: a = 8.955 Å, b = 15.472 Å, c = 22.008 Å, α = 89.98 °, β = 89.95 °, γ = 89.96 °
Na: neighbours 6 to 8 O at 2.32–3.04 Å
Y: neighbours 6 O at 2.15–2.28 Å
Ta: neighbours 6 O at 1.88–2.06 Å
Si: neighbours 4 O at 1.59–1.66 Å
O: neighbours 1 Si at 1.59–1.66 Å, 0 to 1 Ta at 1.88–2.06 Å, 0 to 3 Na at 2.32–3.04 Å, 0 to 1 Y at 2.15–2.28 Å
Volume 1016.5 Å³ per formula unit, formation energy -3.008 eV/atom

---

Na9ZnTa5Si9O36
Space group P1 (No. 1), 360 atoms in the conventional cell
Cell: a = 8.939 Å, b = 22.001 Å, c = 23.592 Å, α = 90.12 °, β = 100.88 °, γ = 90.03 °
Na: neighbours 6 to 9 O at 2.26–3.05 Å
Ta: neighbours 6 O at 1.87–2.09 Å
Zn: neighbours 6 O at 1.98–2.34 Å
Si: neighbours 4 O at 1.57–1.68 Å
O: neighbours 1 Si at 1.57–1.68 Å, 0 to 1 Ta at 1.87–2.09 Å, 0 to 3 Na at 2.26–3.05 Å, 0 to 1 Zn at 1.98–2.34 Å
Volume 759.4 Å³ per formula unit, formation energy -2.892 eV/atom

---

Na9ZnTa5Si9O36
Space group P1 (No. 1), 120 atoms in the conventional cell
Cell: a = 8.917 Å, b = 12.723 Å, c = 15.443 Å, α = 114.32 °, β = 106.31 °, γ = 90.35 °
Na: neighbours 6 to 9 O at 2.23–3.04 Å
Ta: neighbours 6 O at 1.87–2.07 Å
Zn: neighbours 6 O at 1.98–2.26 Å
Si: neighbours 4 O at 1.57–1.66 Å
O: neighbours 1 Si at 1.57–1.66 Å, 0 to 1 Ta at 1.87–2.07 Å, 0 to 3 Na at 2.23–3.04 Å, 0 to 1 Zn at 1.98–2.26 Å
Volume 758.7 Å³ per formula unit, formation energy -2.894 eV/atom

---

Na15ZnTa11Si18O72
Space group P1 (No. 1), 117 atoms in the conventional cell
Cell: a = 8.882 Å, b = 8.894 Å, c = 22.026 Å, α = 90.32 °, β = 90.07 °, γ = 119.93 °
Na: neighbours 6 to 8 O at 2.26–3.02 Å
Ta: neighbours 6 O at 1.87–2.06 Å
Zn: neighbours 6 O at 2.02–2.27 Å
Si: neighbours 4 O at 1.57–1.65 Å
O: neighbours 1 Si at 1.57–1.65 Å, 0 to 1 Ta at 1.87–2.06 Å, 0 to 3 Na at 2.26–3.02 Å, 0 to 1 Zn at 2.02–2.27 Å
Volume 1507.9 Å³ per formula unit, formation energy -2.951 eV/atom

---

Na12Zn2Ta4Si9O36
Space group P3c1 (No. 158), 126 atoms in the conventional cell
Cell: a = 9.017 Å, c = 21.724 Å
Na ×6; neighbours 7 O at 2.32–2.92 Å
Na ×6; neighbours 6 O at 2.34–2.96 Å
Na ×6; neighbours 6 O at 2.25–2.70 Å
Na ×2; neighbours 6 O at 2.31–2.55 Å
Na ×2; neighbours 6 O at 2.35–2.54 Å
Na ×2; neighbours 6 O at 2.40–2.54 Å
Ta ×2; neighbours 6 O at 1.91–2.04 Å
Ta ×2; neighbours 6 O at 1.95–2.01 Å
Ta ×2; neighbours 6 O at 1.89–2.04 Å
Ta ×2; neighbours 6 O at 1.94–2.01 Å
Zn ×2; neighbours 6 O at 1.96–2.32 Å
Zn ×2; neighbours 6 O at 2.07–2.14 Å
Si ×6; neighbours 4 O at 1.57–1.69 Å
Si ×6; neighbours 4 O at 1.58–1.66 Å
Si ×6; neighbours 4 O at 1.58–1.64 Å
O ×6; neighbours 1 Si at 1.57 Å, 1 Zn at 1.96 Å, 1 Na at 2.25 Å
O ×6; neighbours 1 Si at 1.69 Å, 1 Ta at 1.91 Å, 2 Na at 2.43–2.92 Å
O ×6; neighbours 1 Si at 1.58 Å, 1 Zn at 2.07 Å, 2 Na at 2.34–2.37 Å
O ×6; neighbours 1 Si at 1.66 Å, 1 Ta at 1.95 Å, 1 Na at 2.70 Å
O ×6; neighbours 1 Si at 1.63 Å, 1 Ta at 1.89 Å
O ×6; neighbours 1 Si at 1.64 Å, 1 Ta at 1.94 Å, 1 Na at 2.81 Å
O ×6; neighbours 1 Si at 1.58 Å, 3 Na at 2.31–2.42 Å, 1 Zn at 2.32 Å
O ×6; neighbours 1 Si at 1.63 Å, 1 Ta at 2.04 Å, 3 Na at 2.35–2.96 Å
O ×6; neighbours 1 Si at 1.59 Å, 1 Zn at 2.14 Å, 3 Na at 2.32–2.39 Å
O ×6; neighbours 1 Si at 1.63 Å, 1 Ta at 2.01 Å, 3 Na at 2.53–2.59 Å
O ×6; neighbours 1 Si at 1.65 Å, 1 Ta at 2.04 Å, 3 Na at 2.40–2.77 Å
O ×6; neighbours 1 Si at 1.66 Å, 1 Ta at 2.01 Å, 3 Na at 2.40–2.60 Å
Volume 764.8 Å³ per formula unit, formation energy -2.777 eV/atom

---

Na7ZnTa3Si6O24
Space group P3 (No. 143), 123 atoms in the conventional cell
Cell: a = 8.979 Å, c = 21.833 Å
Na ×3; neighbours 7 O at 2.32–2.93 Å
Na ×3; neighbours 7 O at 2.28–3.00 Å
Na ×3; neighbours 7 O at 2.35–2.99 Å
Na ×3; neighbours 7 O at 2.39–3.03 Å
Na ×3; neighbours 7 O at 2.23–3.04 Å
Na ×1; neighbours 6 O at 2.28–2.57 Å
Na ×1; neighbours 6 O at 2.47 Å
Na ×1; neighbours 6 O at 2.41–2.47 Å
Na ×1; neighbours 6 O at 2.31–2.58 Å
Na ×1; neighbours 6 O at 2.43–2.51 Å
Na ×1; neighbours 6 O at 2.39–2.52 Å
Ta ×1; neighbours 6 O at 1.94–1.99 Å
Ta ×1; neighbours 6 O at 1.92–2.02 Å
Ta ×1; neighbours 6 O at 1.92–2.04 Å
Ta ×1; neighbours 6 O at 1.96–1.99 Å
Ta ×1; neighbours 6 O at 1.95–2.00 Å
Ta ×1; neighbours 6 O at 1.91–2.02 Å
Ta ×1; neighbours 6 O at 1.89–2.04 Å
Ta ×1; neighbours 6 O at 1.95–1.99 Å
Ta ×1; neighbours 6 O at 1.91–2.05 Å
Zn ×1; neighbours 6 O at 1.95–2.32 Å
Zn ×1; neighbours 6 O at 2.06–2.19 Å
Zn ×1; neighbours 6 O at 2.06–2.16 Å
Si ×3; neighbours 4 O at 1.57–1.68 Å
Si ×3; neighbours 4 O at 1.58–1.67 Å
Si ×3; neighbours 4 O at 1.59–1.65 Å
Si ×3; neighbours 4 O at 1.59–1.65 Å
Si ×3; neighbours 4 O at 1.60–1.65 Å
Si ×3; neighbours 4 O at 1.57–1.64 Å
O ×3; neighbours 1 Si at 1.57 Å, 1 Zn at 1.95 Å, 1 Na at 2.23 Å
O ×3; neighbours 1 Si at 1.60 Å, 1 Ta at 1.94 Å
O ×3; neighbours 1 Si at 1.67 Å, 1 Ta at 1.92 Å, 2 Na at 2.45–3.00 Å
O ×3; neighbours 1 Si at 1.68 Å, 1 Ta at 1.92 Å, 2 Na at 2.49–2.93 Å
O ×3; neighbours 1 Si at 1.59 Å, 1 Zn at 2.06 Å, 2 Na at 2.37–2.41 Å
O ×3; neighbours 1 Si at 1.59 Å, 1 Zn at 2.06 Å, 2 Na at 2.32–2.40 Å
O ×3; neighbours 1 Si at 1.63 Å, 1 Ta at 1.96 Å
O ×3; neighbours 1 Si at 1.65 Å, 1 Ta at 1.95 Å, 1 Na at 2.80 Å
O ×3; neighbours 1 Si at 1.62 Å, 1 Ta at 1.91 Å, 1 Na at 3.03 Å
O ×3; neighbours 1 Si at 1.64 Å, 1 Ta at 1.89 Å, 1 Na at 2.99 Å
O ×3; neighbours 1 Si at 1.64 Å, 1 Ta at 1.95 Å, 2 Na at 2.87–3.04 Å
O ×3; neighbours 1 Si at 1.65 Å, 1 Ta at 1.91 Å, 1 Na at 2.74 Å
O ×3; neighbours 1 Si at 1.57 Å, 3 Na at 2.28–2.42 Å, 1 Zn at 2.32 Å
O ×3; neighbours 1 Si at 1.61 Å, 1 Ta at 1.99 Å, 1 Na at 2.47 Å
O ×3; neighbours 1 Si at 1.63 Å, 1 Ta at 2.02 Å, 3 Na at 2.35–2.92 Å
O ×3; neighbours 1 Si at 1.64 Å, 1 Ta at 2.04 Å, 3 Na at 2.39–2.87 Å
O ×3; neighbours 1 Si at 1.58 Å, 1 Zn at 2.19 Å, 3 Na at 2.28–2.41 Å
O ×3; neighbours 1 Si at 1.58 Å, 1 Zn at 2.16 Å, 3 Na at 2.31–2.37 Å
O ×3; neighbours 1 Si at 1.60 Å, 1 Ta at 1.99 Å, 1 Na at 2.47 Å
O ×3; neighbours 1 Si at 1.63 Å, 1 Ta at 2.00 Å, 3 Na at 2.52–2.58 Å
O ×3; neighbours 1 Si at 1.65 Å, 1 Ta at 2.02 Å, 3 Na at 2.46–2.64 Å
O ×3; neighbours 1 Si at 1.64 Å, 1 Ta at 2.04 Å, 3 Na at 2.38–2.69 Å
O ×3; neighbours 1 Si at 1.66 Å, 1 Ta at 1.99 Å, 3 Na at 2.43–2.57 Å
O ×3; neighbours 1 Si at 1.64 Å, 1 Ta at 2.05 Å, 3 Na at 2.39–2.57 Å
Volume 508.2 Å³ per formula unit, formation energy -2.830 eV/atom